Mixtures of solids and their lowest-energy products at 0 K (computed)

3 AlBr3 + 4 Zr ⟶ ZrAl3 + 3 ZrBr3   -519 ± 30 kJ/mol
7 XeF4 + 4 Re ⟶ 7 Xe + 4 ReF7   -4110 ± 70 kJ/mol
SbCl5 + 5 Rb ⟶ Sb + 5 RbCl   -1711 ± 20 kJ/mol
VF5 + SbF5: no products of lower energy found
3 UCl6 + 2 Ir ⟶ 2 IrCl3 + 3 UCl4   -334 ± 40 kJ/mol
In2Se3 + Re: no products of lower energy found
IrI3 + ThI4: no products of lower energy found
Ho2Se3 + Sb2Se3: no products of lower energy found
MnCl2 + Hg2Cl2: no products of lower energy found
AlBr3 + Fe: no products of lower energy found